# Relaxed crystal structures (computed, ±0.05 eV/atom)

Mg2Si4O11
Space group C2/m (No. 12), 68 atoms in the conventional cell
Cell: a = 15.610 Å, b = 17.606 Å, c = 5.409 Å, β = 109.70 °
Mg ×4 at 0.0000 0.1557 0.0000; neighbours 4 O at 1.90–1.95 Å
Mg ×4 at 0.0000 0.1542 0.5000; neighbours 4 O at 1.92 Å
Si ×8 at 0.3161 0.5908 0.0661; neighbours 4 O at 1.61–1.62 Å
Si ×8 at 0.3020 0.6703 0.5532; neighbours 4 O at 1.60–1.63 Å
O ×8 at 0.9113 0.1831 0.6613; neighbours 1 Si at 1.62 Å, 2 Mg at 1.94 Å
O ×8 at 0.2710 0.6250 0.7717; neighbours 2 Si at 1.62 Å
O ×8 at 0.7281 0.3761 0.7235; neighbours 2 Si at 1.62 Å
O ×4 at 0.3031 0.5000 0.0509; neighbours 2 Si at 1.61 Å
O ×4 at 0.4698 0.5000 0.5461; neighbours 1 O at 1.21 Å
O ×4 at 0.2500 0.7500 0.5000; neighbours 2 Si at 1.60 Å
O ×8 at 0.9219 0.1146 0.1696; neighbours 1 Si at 1.61 Å, 2 Mg at 1.90–1.92 Å
Volume 349.9 Å³ per formula unit, formation energy -2.911 eV/atom

---

Ho3Sn7
Space group C2/m (No. 12), 20 atoms in the conventional cell
Cell: a = 11.008 Å, b = 4.107 Å, c = 11.066 Å, β = 93.47 °
Ho ×4 at 0.8986 0.0000 0.3138; neighbours 11 Sn at 3.07–3.37 Å, 4 Ho at 3.71–4.57 Å
Ho ×2 at 0.0000 0.0000 0.0000; neighbours 10 Sn at 3.22–3.40 Å, 4 Ho at 3.71–4.11 Å
Sn ×4 at 0.3027 0.5000 0.5974; neighbours 7 Sn at 3.13–3.44 Å, 4 Ho at 3.22–3.37 Å
Sn ×4 at 0.1058 0.5000 0.2043; neighbours 4 Sn at 3.13–3.23 Å, 5 Ho at 3.22–3.37 Å
Sn ×4 at 0.2011 0.5000 0.9026; neighbours 4 Sn at 3.12–3.23 Å, 5 Ho at 3.25–3.40 Å
Sn ×2 at 0.0000 0.5000 0.5000; neighbours 4 Ho at 3.07 Å, 6 Sn at 3.22–3.44 Å
Volume 249.7 Å³ per formula unit, formation energy -0.507 eV/atom

# Relaxed crystal structures (±0.07 eV/atom)

BaCdP4O12
Space group P2_1/c (No. 14), 72 atoms in the conventional cell
Cell: a = 7.191 Å, b = 9.183 Å, c = 16.448 Å, β = 115.23 °
Ba ×4 at 0.8501 0.3932 0.3666; neighbours 9 O at 2.68–3.02 Å
Cd ×4 at 0.6548 0.7335 0.1580; neighbours 6 O at 2.23–2.30 Å
P ×4 at 0.6863 0.3366 0.5588; neighbours 4 O at 1.47–1.61 Å
P ×4 at 0.2765 0.2519 0.0400; neighbours 4 O at 1.48–1.59 Å
P ×4 at 0.3080 0.0169 0.6728; neighbours 4 O at 1.48–1.59 Å
P ×4 at 0.9146 0.0996 0.6760; neighbours 4 O at 1.49–1.58 Å
O ×4 at 0.7976 0.1805 0.5829; neighbours 2 P at 1.58–1.61 Å
O ×4 at 0.5024 0.3116 0.5880; neighbours 2 P at 1.58–1.60 Å
O ×4 at 0.2989 0.4087 0.0840; neighbours 2 P at 1.59 Å
O ×4 at 0.0728 0.0059 0.6545; neighbours 2 P at 1.58 Å
O ×4 at 0.6061 0.3476 0.4590; neighbours 1 P at 1.49 Å, 1 Cd at 2.29 Å, 1 Ba at 2.80 Å
O ×4 at 0.8149 0.4547 0.6151; neighbours 1 P at 1.47 Å, 1 Ba at 2.69 Å
O ×4 at 0.2132 0.2777 0.9425; neighbours 1 P at 1.49 Å, 1 Cd at 2.23 Å, 1 Ba at 2.84 Å
O ×4 at 0.1372 0.3430 0.5620; neighbours 1 P at 1.48 Å, 2 Ba at 2.68–3.02 Å
O ×4 at 0.3741 0.8643 0.6708; neighbours 1 P at 1.48 Å, 1 Cd at 2.30 Å, 1 Ba at 2.78 Å
O ×4 at 0.4249 0.3920 0.2533; neighbours 1 P at 1.49 Å, 1 Cd at 2.30 Å, 1 Ba at 2.82 Å
O ×4 at 0.0198 0.2058 0.7499; neighbours 1 P at 1.49 Å, 1 Cd at 2.25 Å, 1 Ba at 2.83 Å
O ×4 at 0.7697 0.0005 0.6923; neighbours 1 P at 1.49 Å, 1 Cd at 2.28 Å, 1 Ba at 2.84 Å
Volume 245.6 Å³ per formula unit, formation energy -2.589 eV/atom

---

Li5Cu3Cr2O10
Space group P-1 (No. 2), 40 atoms in the conventional cell
Cell: a = 4.957 Å, b = 7.503 Å, c = 10.415 Å, α = 111.06 °, β = 94.37 °, γ = 101.99 °
Li ×1 at 0.0000 0.0000 0.5000; neighbours 6 O at 1.97–2.21 Å
Li ×1 at 0.5000 0.5000 0.0000; neighbours 6 O at 1.96–2.17 Å
Li ×2 at 0.4982 0.6902 0.2961; neighbours 6 O at 2.01–2.36 Å
Li ×2 at 0.9972 0.1925 0.7969; neighbours 6 O at 2.01–2.37 Å
Li ×2 at 0.0015 0.3980 0.6049; neighbours 6 O at 2.03–2.21 Å
Li ×2 at 0.5031 0.8977 0.1020; neighbours 6 O at 2.04–2.25 Å
Cr ×2 at 0.5200 0.1023 0.4091; neighbours 6 O at 1.81–1.96 Å
Cr ×2 at 0.0178 0.6025 0.9108; neighbours 6 O at 1.81–1.97 Å
Cu ×1 at 0.0000 0.0000 0.0000; neighbours 4 O at 1.90–1.94 Å
Cu ×2 at 0.5061 0.7068 0.8064; neighbours 6 O at 1.95–2.44 Å
Cu ×1 at 0.5000 0.5000 0.5000; neighbours 4 O at 1.85–1.87 Å
Cu ×2 at 0.0014 0.2062 0.3009; neighbours 6 O at 1.94–2.37 Å
O ×2 at 0.7927 0.5708 0.7356; neighbours 2 Cu at 1.95 Å, 1 Cr at 1.97 Å, 2 Li at 2.03–2.08 Å
O ×2 at 0.2961 0.0701 0.2374; neighbours 1 Cr at 1.94 Å, 2 Cu at 1.97 Å, 2 Li at 2.04–2.09 Å
O ×2 at 0.7510 0.3551 0.4206; neighbours 3 Cu at 1.87–2.44 Å, 1 Cr at 1.96 Å, 2 Li at 2.09–2.11 Å
O ×2 at 0.2566 0.8485 0.9137; neighbours 3 Cu at 1.94–2.34 Å, 1 Cr at 1.96 Å, 2 Li at 2.09 Å
O ×2 at 0.7162 0.1323 0.5839; neighbours 2 Cr at 1.91–1.93 Å, 4 Li at 1.97–2.37 Å
O ×2 at 0.2190 0.6326 0.0841; neighbours 2 Cr at 1.91–1.93 Å, 4 Li at 1.96–2.36 Å
O ×2 at 0.7020 0.7301 0.4896; neighbours 2 Cu at 1.85–2.37 Å, 1 Cr at 1.92 Å, 3 Li at 2.04–2.21 Å
O ×2 at 0.2041 0.2391 0.9913; neighbours 1 Cr at 1.87 Å, 2 Cu at 1.90–2.31 Å, 3 Li at 2.05–2.16 Å
O ×2 at 0.7572 0.9755 0.3119; neighbours 1 Cr at 1.81 Å, 1 Cu at 1.94 Å, 4 Li at 2.04–2.25 Å
O ×2 at 0.2497 0.4718 0.8105; neighbours 1 Cr at 1.81 Å, 1 Cu at 1.96 Å, 4 Li at 2.04–2.21 Å
Volume 174.4 Å³ per formula unit, formation energy -1.716 eV/atom

---

UMo
Space group P2_1/c (No. 14), 8 atoms in the conventional cell
Cell: a = 5.184 Å, b = 2.919 Å, c = 10.529 Å, β = 112.23 °
U ×4 at 0.4961 0.3483 0.3764; neighbours 10 Mo at 2.60–4.32 Å, 7 U at 2.73–4.60 Å
Mo ×4 at 0.0039 0.3243 0.8752; neighbours 10 U at 2.60–4.32 Å, 6 Mo at 2.84–3.25 Å
Volume 36.9 Å³ per formula unit, formation energy 0.278 eV/atom